# Relaxed crystal structures (calculated, machine-learned potential, ±0.03 eV per atom)

### Li3Mn3TeO8
Space group C2/c (No. 15), 60 atoms in the conventional cell
Cell: a = 10.250 Å, b = 6.235 Å, c = 10.656 Å, β = 109.23 °
Li ×8 at 0.7410 0.4763 0.7331; neighbours 5 O at 2.02–2.28 Å
Li ×4 at 0.2500 0.2500 0.0000; neighbours 6 O at 2.15–2.17 Å
Mn ×4 at 0.5000 0.5000 0.5000; neighbours 6 O at 1.88–2.22 Å
Mn ×4 at 0.5000 0.2475 0.7500; neighbours 6 O at 2.13–2.23 Å
Mn ×4 at 0.5000 0.0000 0.5000; neighbours 6 O at 2.15–2.26 Å
Te ×4 at 0.5000 0.7486 0.7500; neighbours 6 O at 1.91 Å
O ×8 at 0.1032 0.2227 0.1070; neighbours 3 Mn at 1.88–2.15 Å, 2 Li at 2.02–2.17 Å
O ×8 at 0.6092 0.4691 0.3661; neighbours 1 Te at 1.93 Å, 2 Mn at 2.09–2.23 Å, 2 Li at 2.15–2.28 Å
O ×8 at 0.6126 0.9682 0.8592; neighbours 1 Te at 1.92 Å, 2 Li at 2.05–2.17 Å, 2 Mn at 2.18–2.20 Å
O ×8 at 0.6184 0.2539 0.1436; neighbours 1 Te at 1.91 Å, 2 Li at 2.13–2.15 Å, 2 Mn at 2.22–2.26 Å
Volume 160.7 Å³ per formula unit, formation energy -29.35 eV per formula unit

### Li3Mn3TeO8
Space group P2_1 (No. 4), 30 atoms in the conventional cell
Cell: a = 6.044 Å, b = 6.181 Å, c = 8.645 Å, β = 92.67 °
Li ×2 at 0.9901 0.7370 0.0032; neighbours 6 O at 2.08–2.31 Å
Li ×2 at 0.5219 0.2728 0.4968; neighbours 6 O at 2.04–2.47 Å
Li ×2 at 0.7699 0.4733 0.2198; neighbours 4 O at 2.03–2.13 Å
Mn ×2 at 0.9846 0.7493 0.4909; neighbours 6 O at 2.10–2.32 Å
Mn ×2 at 0.4976 0.2535 0.9979; neighbours 6 O at 2.14–2.22 Å
Mn ×2 at 0.7545 0.5008 0.7535; neighbours 6 O at 1.87–2.36 Å
Te ×2 at 0.7460 0.0021 0.7504; neighbours 6 O at 1.90–1.94 Å
O ×2 at 0.2319 0.9934 0.4626; neighbours 3 Mn at 1.87–2.15 Å, 2 Li at 2.04–2.47 Å
O ×2 at 0.7419 0.5035 0.9747; neighbours 3 Mn at 1.92–2.15 Å, 3 Li at 2.09–2.31 Å
O ×2 at 0.4553 0.7456 0.2539; neighbours 1 Te at 1.93 Å, 2 Mn at 2.02–2.21 Å, 1 Li at 2.16 Å
O ×2 at 0.9892 0.2021 0.7575; neighbours 1 Te at 1.92 Å, 2 Li at 2.03–2.08 Å, 2 Mn at 2.18–2.33 Å
O ×2 at 0.2560 0.5017 0.4699; neighbours 1 Te at 1.90 Å, 2 Li at 2.15 Å, 2 Mn at 2.17–2.26 Å
O ×2 at 0.7509 0.0036 0.9719; neighbours 1 Te at 1.91 Å, 2 Li at 2.13–2.20 Å, 2 Mn at 2.18 Å
O ×2 at 0.9560 0.7635 0.7570; neighbours 1 Te at 1.94 Å, 2 Mn at 2.03–2.32 Å, 2 Li at 2.11–2.14 Å
O ×2 at 0.4916 0.2978 0.2520; neighbours 1 Te at 1.91 Å, 2 Li at 2.03–2.12 Å, 2 Mn at 2.22–2.36 Å
Volume 161.3 Å³ per formula unit, formation energy -29.27 eV per formula unit